Crystal structures (computed, ±0.03 eV/atom)

Rb12LiCl4O4
Space group P1 (No. 1), 21 atoms in the conventional cell
Cell: a = 7.379 Å, b = 8.071 Å, c = 10.815 Å, α = 90.46 °, β = 91.25 °, γ = 92.45 °
Rb ×1; neighbours 2 O at 2.77–2.86 Å, 2 Cl at 3.27–3.40 Å
Rb ×1; neighbours 2 O at 2.76–2.80 Å, 2 Cl at 3.34–4.02 Å
Rb ×1; neighbours 2 O at 2.76–3.11 Å, 3 Cl at 3.17–3.42 Å
Rb ×1; neighbours 2 O at 2.71–3.44 Å, 4 Cl at 3.32–3.56 Å
Rb ×1; neighbours 2 O at 2.78–2.95 Å, 3 Cl at 3.36–3.78 Å
Rb ×1; neighbours 2 O at 2.69–3.10 Å, 2 Cl at 3.32–3.56 Å
Rb ×1; neighbours 2 O at 2.74–2.75 Å, 3 Cl at 3.45–3.72 Å
Rb ×1; neighbours 2 O at 2.72–2.78 Å, 3 Cl at 3.31–3.78 Å
Rb ×1; neighbours 2 O at 2.82–2.86 Å, 2 Cl at 3.53–3.58 Å
Rb ×1; neighbours 2 O at 2.68–2.83 Å, 2 Cl at 3.15 Å
Rb ×1; neighbours 2 O at 2.79 Å, 1 Cl at 3.53 Å
Rb ×1; neighbours 2 O at 2.80 Å, 3 Cl at 3.35–4.05 Å
Li ×1; neighbours 1 O at 1.76 Å, 2 Cl at 2.36–2.48 Å
Cl ×1; neighbours 1 Li at 2.48 Å, 6 Rb at 3.15–3.42 Å
Cl ×1; neighbours 8 Rb at 3.16–3.58 Å
Cl ×1; neighbours 9 Rb at 3.32–4.05 Å
Cl ×1; neighbours 1 Li at 2.36 Å, 7 Rb at 3.34–3.78 Å
O ×1; neighbours 6 Rb at 2.68–2.86 Å
O ×1; neighbours 6 Rb at 2.77–2.82 Å
O ×1; neighbours 1 Li at 1.76 Å, 6 Rb at 2.74–3.44 Å
O ×1; neighbours 6 Rb at 2.69–2.95 Å
Volume 643.3 Å³ per formula unit, formation energy -1.445 eV/atom

---

Li2ZnCl4O2
Space group P2_12_12_1 (No. 19), 36 atoms in the conventional cell
Cell: a = 6.126 Å, b = 10.585 Å, c = 10.707 Å
Li ×4; neighbours 2 O at 1.99 Å, 4 Cl at 2.58–2.93 Å
Li ×4; neighbours 2 O at 1.95–2.06 Å, 2 Cl at 2.46–2.48 Å
Zn ×4; neighbours 1 O at 2.03 Å, 3 Cl at 2.22–2.28 Å
Cl ×4; neighbours 1 O at 1.69 Å, 1 Li at 2.93 Å
Cl ×4; neighbours 1 Zn at 2.24 Å, 2 Li at 2.48–2.58 Å
Cl ×4; neighbours 1 Zn at 2.22 Å, 2 Li at 2.46–2.62 Å
Cl ×4; neighbours 1 Zn at 2.28 Å, 1 Li at 2.62 Å
O ×4; neighbours 1 Cl at 1.69 Å, 2 Li at 1.95–1.99 Å, 1 Zn at 2.03 Å
O ×4; neighbours 2 Li at 2.00–2.06 Å
Volume 173.6 Å³ per formula unit, formation energy -1.054 eV/atom